# Crystal structures (computed, ±0.05 eV per atom)

Li2PmPb
Space group Fm-3m (No. 225), 16 atoms in the conventional cell
Cell: a = 6.854 Å
Li ×8 at 0.7500 0.2500 0.7500; neighbours 4 Pb at 2.97 Å, 4 Pm at 2.97 Å
Pm ×4 at 0.0000 0.0000 0.0000; neighbours 8 Li at 2.97 Å, 6 Pb at 3.43 Å, 12 Pm at 4.85 Å
Pb ×4 at 0.0000 0.5000 0.0000; neighbours 8 Li at 2.97 Å, 6 Pm at 3.43 Å
Volume 80.5 Å³ per formula unit, formation energy -1.69 eV per formula unit
Same arrangement of atoms: AcHg2Sn, CaPmPt2, PrAu2Ga, PmNi2In

Na2GdMnAs2O9
Space group P2_1/c (No. 14), 60 atoms in the conventional cell
Cell: a = 5.746 Å, b = 14.631 Å, c = 10.461 Å, β = 120.64 °
Na ×4 at 0.0868 0.8629 0.3234; neighbours 6 O at 2.45–2.63 Å
Na ×4 at 0.6342 0.2715 0.4009; neighbours 6 O at 2.38–2.83 Å
Gd ×4 at 0.9858 0.1192 0.2836; neighbours 8 O at 2.28–2.55 Å
Mn ×2 at 0.5000 0.0000 0.0000; neighbours 6 O at 1.88–2.18 Å
Mn ×2 at 0.0000 0.0000 0.0000; neighbours 6 O at 1.88–2.24 Å
As ×4 at 0.2886 0.2044 0.0691; neighbours 4 O at 1.66–1.72 Å
As ×4 at 0.5868 0.0017 0.3478; neighbours 4 O at 1.66–1.72 Å
O ×4 at 0.7770 0.0806 0.0291; neighbours 2 Mn at 1.88 Å, 1 Gd at 2.37 Å, 1 Na at 2.46 Å
O ×4 at 0.2718 0.0900 0.0276; neighbours 1 As at 1.72 Å, 2 Mn at 1.95–1.98 Å
O ×4 at 0.2435 0.9972 0.2483; neighbours 1 As at 1.70 Å, 1 Mn at 2.24 Å, 1 Na at 2.45 Å, 1 Gd at 2.47 Å
O ×4 at 0.2022 0.2229 0.1975; neighbours 1 As at 1.67 Å, 1 Gd at 2.41 Å, 2 Na at 2.41–2.57 Å
O ×4 at 0.6912 0.9252 0.4832; neighbours 1 As at 1.66 Å, 1 Gd at 2.28 Å
O ×4 at 0.7219 0.9766 0.2387; neighbours 1 As at 1.72 Å, 1 Mn at 2.18 Å, 1 Na at 2.46 Å, 1 Gd at 2.48 Å
O ×4 at 0.6088 0.2329 0.1289; neighbours 1 As at 1.67 Å, 3 Na at 2.46–2.83 Å, 1 Gd at 2.55 Å
O ×4 at 0.0512 0.2449 0.9056; neighbours 1 As at 1.66 Å, 1 Gd at 2.29 Å, 2 Na at 2.38–2.63 Å
O ×4 at 0.2901 0.8918 0.5979; neighbours 1 As at 1.69 Å, 2 Na at 2.43–2.52 Å, 1 Gd at 2.47 Å
Volume 189.2 Å³ per formula unit, formation energy -34.06 eV per formula unit

RbCrS2O8
Space group P-3 (No. 147), 12 atoms in the conventional cell
Cell: a = 4.765 Å, c = 8.239 Å
Rb ×1 at 0.0000 0.0000 0.5000; neighbours 12 O at 2.93–3.34 Å
Cr ×1 at 0.0000 0.0000 0.0000; neighbours 6 O at 1.96 Å
S ×2 at 0.6667 0.3333 0.7975; neighbours 4 O at 1.44–1.48 Å
O ×2 at 0.6667 0.3333 0.6223; neighbours 1 S at 1.44 Å, 3 Rb at 2.93 Å
O ×6 at 0.3570 0.0616 0.8579; neighbours 1 S at 1.48 Å, 1 Cr at 1.96 Å, 1 Rb at 3.34 Å
Volume 162.0 Å³ per formula unit, formation energy -23.23 eV per formula unit
Same arrangement of atoms: RbFeS2O8, CsFeSe2O8, CsFeS2O8, RbAlSe2O8

Sr3Fe2Cl2O4
Space group I4/mmm (No. 139), 22 atoms in the conventional cell
Cell: a = 3.999 Å, c = 22.404 Å
Sr ×2 at 0.0000 0.0000 0.0000; neighbours 8 O at 2.65 Å
Sr ×4 at 0.0000 0.0000 0.8474; neighbours 4 O at 2.61 Å, 5 Cl at 3.06–3.18 Å
Fe ×4 at 0.0000 0.0000 0.5746; neighbours 4 O at 2.00 Å, 1 Cl at 2.93 Å
Cl ×4 at 0.0000 0.0000 0.7053; neighbours 1 Fe at 2.93 Å, 5 Sr at 3.06–3.18 Å
O ×8 at 0.0000 0.5000 0.9222; neighbours 2 Fe at 2.00 Å, 4 Sr at 2.61–2.65 Å
Volume 179.2 Å³ per formula unit, formation energy -27.26 eV per formula unit
Same arrangement of atoms: Ca3Cu2Cl2O4, Sr3Co2Cl2O4